Crystal structures (calculated, ±0.05 eV per atom)

CrW
Space group Cmmm (No. 65), 4 atoms in the conventional cell
Cell: a = 3.047 Å, b = 4.337 Å, c = 4.249 Å
Cr ×2 at 0.5000 0.0000 0.5000; neighbours 8 W at 2.61–3.04 Å, 6 Cr at 2.65–3.05 Å
W ×2 at 0.0000 0.0000 0.0000; neighbours 8 Cr at 2.61–3.04 Å, 6 W at 2.65–3.05 Å
Volume 28.1 Å³ per formula unit, formation energy 0.23 eV per formula unit

LiFeF4
Space group P2/c (No. 13), 12 atoms in the conventional cell
Cell: a = 4.576 Å, b = 5.530 Å, c = 4.961 Å, β = 91.36 °
Li ×2 at 0.5000 0.6411 0.2500; neighbours 6 F at 1.97–2.08 Å
Fe ×2 at 0.0000 0.1691 0.2500; neighbours 6 F at 1.85–2.03 Å
F ×4 at 0.2216 0.8909 0.4257; neighbours 2 Fe at 1.95–2.03 Å, 1 Li at 2.08 Å
F ×4 at 0.2621 0.3800 0.4134; neighbours 1 Fe at 1.85 Å, 2 Li at 1.97–1.99 Å
Volume 62.8 Å³ per formula unit, formation energy −16.75 eV per formula unit

K2SnBr6
Space group P4/mnc (No. 128), 18 atoms in the conventional cell
Cell: a = 7.200 Å, c = 10.854 Å
K ×4 at 0.0000 0.5000 0.7500; neighbours 12 Br at 3.39–4.09 Å
Sn ×2 at 0.0000 0.0000 0.0000; neighbours 6 Br at 2.58–2.61 Å
Br ×4 at 0.0000 0.0000 0.2400; neighbours 1 Sn at 2.61 Å, 4 K at 3.60 Å
Br ×8 at 0.1979 0.7008 0.0000; neighbours 1 Sn at 2.58 Å, 4 K at 3.39–4.09 Å
Volume 281.3 Å³ per formula unit, formation energy −12.23 eV per formula unit
Same arrangement of atoms: K2SnCl6, Rb2TeI6, Rb2UBr6, K2PtI6

Na3MnBSO7
Space group P2_1/m (No. 11), 26 atoms in the conventional cell
Cell: a = 5.233 Å, b = 6.803 Å, c = 8.966 Å, β = 90.76 °
Na ×2 at 0.2523 0.2500 0.0631; neighbours 6 O at 2.30–2.87 Å
Na ×4 at 0.7616 0.9905 0.2336; neighbours 6 O at 2.21–2.78 Å
Mn ×2 at 0.2387 0.7500 0.3389; neighbours 6 O at 2.06–2.26 Å
B ×2 at 0.2688 0.7500 0.0622; neighbours 3 O at 1.35–1.40 Å
S ×2 at 0.2851 0.2500 0.4187; neighbours 4 O at 1.47 Å
O ×2 at 0.7065 0.2500 0.0878; neighbours 1 B at 1.35 Å, 4 Na at 2.21–2.87 Å
O ×2 at 0.0344 0.7500 0.1335; neighbours 1 B at 1.39 Å, 1 Mn at 2.12 Å, 3 Na at 2.30–2.36 Å
O ×2 at 0.4808 0.7500 0.1590; neighbours 1 B at 1.40 Å, 1 Mn at 2.06 Å, 3 Na at 2.29–2.45 Å
O ×2 at 0.5661 0.2500 0.4433; neighbours 1 S at 1.48 Å, 1 Mn at 2.19 Å, 2 Na at 2.78 Å
O ×2 at 0.8410 0.7500 0.4354; neighbours 1 S at 1.47 Å, 1 Mn at 2.26 Å, 2 Na at 2.47 Å
O ×4 at 0.2099 0.0759 0.3312; neighbours 1 S at 1.47 Å, 1 Mn at 2.22 Å, 2 Na at 2.56–2.69 Å
Volume 159.6 Å³ per formula unit, formation energy −27.96 eV per formula unit

MgTb4Al2Fe2O12
Space group P1 (No. 1), 21 atoms in the conventional cell
Cell: a = 5.337 Å, b = 5.820 Å, c = 8.092 Å, α = 85.59 °, β = 85.65 °, γ = 85.01 °
Tb ×1 at 0.4309 0.5650 0.7454; neighbours 8 O at 2.21–3.19 Å
Tb ×1 at 0.0220 0.0739 0.7791; neighbours 7 O at 2.27–2.46 Å
Tb ×1 at 0.5467 0.0723 0.5246; neighbours 7 O at 2.23–2.66 Å
Tb ×1 at 0.0015 0.9332 0.2180; neighbours 8 O at 2.23–3.17 Å
Mg ×1 at 0.5156 0.3193 0.1419; neighbours 6 O at 2.01–2.28 Å
Al ×1 at 0.9648 0.4455 0.4575; neighbours 5 O at 1.83–1.93 Å
Al ×1 at 0.5291 0.9100 0.9973; neighbours 5 O at 1.85–2.01 Å
Fe ×1 at 0.0170 0.4941 0.0452; neighbours 4 O at 1.92–2.20 Å
Fe ×1 at 0.4739 0.6720 0.3403; neighbours 5 O at 1.92–2.45 Å
O ×1 at 0.6432 0.8893 0.7763; neighbours 1 Al at 1.85 Å, 3 Tb at 2.30–2.37 Å
O ×1 at 0.7543 0.3417 0.6441; neighbours 1 Al at 1.90 Å, 3 Tb at 2.21–2.31 Å
O ×1 at 0.4053 0.0007 0.2253; neighbours 1 Al at 2.01 Å, 1 Mg at 2.04 Å, 1 Fe at 2.08 Å, 3 Tb at 2.23–3.17 Å
O ×1 at 0.1910 0.5288 0.2699; neighbours 1 Al at 1.93 Å, 2 Fe at 1.93–2.13 Å, 1 Mg at 2.26 Å, 1 Tb at 2.50 Å
O ×1 at 0.2179 0.8026 0.9629; neighbours 1 Al at 1.87 Å, 1 Fe at 2.20 Å, 3 Tb at 2.32–2.47 Å
O ×1 at 0.2293 0.3355 0.5810; neighbours 1 Al at 1.83 Å, 3 Tb at 2.23–2.40 Å
O ×1 at 0.8113 0.2521 0.3327; neighbours 1 Al at 1.85 Å, 2 Tb at 2.26 Å, 1 Mg at 2.28 Å
O ×1 at 0.6758 0.6319 0.0847; neighbours 1 Al at 1.85 Å, 2 Fe at 1.94–2.28 Å, 1 Mg at 2.08 Å, 2 Tb at 2.89–3.19 Å
O ×1 at 0.7731 0.1136 0.0172; neighbours 1 Al at 1.86 Å, 1 Mg at 2.01 Å, 2 Tb at 2.25–2.27 Å
O ×1 at 0.7821 0.7288 0.4310; neighbours 1 Al at 1.85 Å, 1 Fe at 1.92 Å, 3 Tb at 2.32–3.18 Å
O ×1 at 0.2381 0.8352 0.5813; neighbours 3 Tb at 2.21–2.37 Å, 1 Fe at 2.45 Å
O ×1 at 0.2773 0.2928 0.9423; neighbours 1 Fe at 1.92 Å, 1 Mg at 2.15 Å, 2 Tb at 2.31–2.46 Å
Volume 249.0 Å³ per formula unit, formation energy −65.36 eV per formula unit

Ag2MgSc2O6
Space group Pm (No. 6), 11 atoms in the conventional cell
Cell: a = 6.848 Å, b = 3.061 Å, c = 7.122 Å, β = 100.18 °
Mg ×1 at 0.7135 0.0000 0.3101; neighbours 5 O at 1.91–2.11 Å
Sc ×1 at 0.4672 0.0000 0.9695; neighbours 6 O at 1.97–2.28 Å
Sc ×1 at 0.0562 0.0000 0.5961; neighbours 5 O at 1.98–2.23 Å
Ag ×1 at 0.4900 0.5000 0.5119; neighbours 4 O at 2.06–2.29 Å
Ag ×1 at 0.9737 0.5000 0.9891; neighbours 4 O at 2.07–2.17 Å
O ×1 at 0.4998 0.5000 0.8030; neighbours 2 Sc at 1.97 Å, 1 Ag at 2.06 Å
O ×1 at 0.8224 0.5000 0.5032; neighbours 2 Mg at 2.10 Å, 2 Sc at 2.23 Å, 1 Ag at 2.29 Å
O ×1 at 0.8018 0.0000 0.0701; neighbours 1 Mg at 1.91 Å, 2 Ag at 2.07 Å, 1 Sc at 2.28 Å
O ×1 at 0.1480 0.0000 0.8807; neighbours 2 Sc at 2.01–2.17 Å, 2 Ag at 2.17 Å
O ×1 at 0.5116 0.5000 0.2028; neighbours 2 Mg at 2.11 Å, 1 Ag at 2.23 Å, 2 Sc at 2.24 Å
O ×1 at 0.1854 0.5000 0.4901; neighbours 2 Sc at 1.98 Å, 1 Ag at 2.06 Å
Volume 147.0 Å³ per formula unit, formation energy −22.58 eV per formula unit

BaEu2O4
Space group Pnma (No. 62), 28 atoms in the conventional cell
Cell: a = 10.447 Å, b = 3.518 Å, c = 12.251 Å
Ba ×4 at 0.2475 0.2500 0.8516; neighbours 8 O at 2.73–2.97 Å
Eu ×4 at 0.0776 0.2500 0.1102; neighbours 6 O at 2.28–2.40 Å
Eu ×4 at 0.5759 0.2500 0.8882; neighbours 6 O at 2.29–2.38 Å
O ×4 at 0.2896 0.2500 0.1664; neighbours 3 Eu at 2.32–2.35 Å, 2 Ba at 2.90 Å
O ×4 at 0.3808 0.2500 0.4820; neighbours 3 Eu at 2.35–2.40 Å, 2 Ba at 2.73 Å
O ×4 at 0.4833 0.2500 0.7166; neighbours 3 Eu at 2.28–2.31 Å, 2 Ba at 2.88–2.97 Å
O ×4 at 0.0712 0.2500 0.4249; neighbours 3 Eu at 2.29–2.38 Å, 2 Ba at 2.74 Å
Volume 112.6 Å³ per formula unit, formation energy −23.18 eV per formula unit

Si17O37
Space group P1 (No. 1), 108 atoms in the conventional cell
Cell: a = 12.318 Å, b = 13.718 Å, c = 13.857 Å, α = 119.65 °, β = 106.90 °, γ = 90.01 °
Si: neighbours 4 O at 1.59–1.62 Å
O: neighbours 0 to 2 Si at 1.59–1.62 Å, 0 to 1 O at 1.21 Å
Volume 958.8 Å³ per formula unit, formation energy −160.88 eV per formula unit


Crystal structures (±1.2 kcal/mol per atom)

### LiBe2Os
Space group I4/mmm (No. 139), 8 atoms in the conventional cell
Cell: a = 3.505 Å, c = 6.569 Å
Li ×2 at 0.5000 0.5000 0.5000; neighbours 8 Be at 2.40 Å, 6 Os at 2.48–3.28 Å
Be ×4 at 0.0000 0.5000 0.2500; neighbours 4 Os at 2.40 Å, 4 Li at 2.40 Å
Os ×2 at 0.0000 0.0000 0.5000; neighbours 8 Be at 2.40 Å, 6 Li at 2.48–3.28 Å, 4 Os at 3.50 Å
Volume 40.4 Å³ per formula unit, formation energy 10 kcal/mol

### YbH7C3O8
Space group P-1 (No. 2), 38 atoms in the conventional cell
Cell: a = 6.457 Å, b = 6.526 Å, c = 9.421 Å, α = 72.09 °, β = 86.65 °, γ = 82.32 °
Yb ×2 at 0.7501 0.7413 0.7477; neighbours 8 O at 2.26–2.40 Å
H ×2 at 0.5947 0.1861 0.5788; neighbours 1 O at 0.98 Å
H ×2 at 0.8444 0.7057 0.0542; neighbours 1 O at 0.98 Å
H ×2 at 0.7983 0.1242 0.9329; neighbours 1 C at 1.09 Å
H ×2 at 0.1581 0.8309 0.4252; neighbours 1 O at 0.98 Å
H ×2 at 0.5999 0.7034 0.0482; neighbours 1 O at 0.98 Å
H ×2 at 0.1918 0.2769 0.6565; neighbours 1 C at 1.09 Å
H ×2 at 0.2688 0.6358 0.7113; neighbours 1 C at 1.10 Å
C ×2 at 0.2169 0.7019 0.1252; neighbours 1 H at 1.09 Å, 2 O at 1.26 Å
C ×2 at 0.7541 0.2277 0.2419; neighbours 1 H at 1.10 Å, 2 O at 1.26 Å
C ×2 at 0.7944 0.7168 0.4609; neighbours 1 H at 1.09 Å, 2 O at 1.26 Å
O ×2 at 0.9530 0.7311 0.5278; neighbours 1 C at 1.26 Å, 1 Yb at 2.40 Å
O ×2 at 0.7251 0.7459 0.9873; neighbours 2 H at 0.98 Å, 1 Yb at 2.26 Å
O ×2 at 0.2786 0.8980 0.3708; neighbours 2 H at 0.98 Å, 1 Yb at 2.26 Å
O ×2 at 0.5952 0.1460 0.2255; neighbours 1 C at 1.26 Å, 1 Yb at 2.28 Å
O ×2 at 0.0627 0.8364 0.7914; neighbours 1 C at 1.26 Å, 1 Yb at 2.28 Å
O ×2 at 0.6050 0.4060 0.8522; neighbours 1 C at 1.26 Å, 1 Yb at 2.40 Å
O ×2 at 0.6204 0.6983 0.5289; neighbours 1 C at 1.26 Å, 1 Yb at 2.38 Å
O ×2 at 0.0550 0.6074 0.1681; neighbours 1 C at 1.27 Å, 1 Yb at 2.37 Å
Volume 187.1 Å³ per formula unit, formation energy -621 kcal/mol

### BaLaMnSbO6
Space group I-4 (No. 82), 20 atoms in the conventional cell
Cell: a = 5.696 Å, c = 8.252 Å
Ba ×2 at 0.0000 0.5000 0.7500; neighbours 12 O at 2.72–3.11 Å
La ×2 at 0.5000 0.0000 0.7500; neighbours 12 O at 2.48–3.30 Å
Mn ×2 at 0.5000 0.5000 0.5000; neighbours 6 O at 2.15 Å
Sb ×2 at 0.5000 0.5000 0.0000; neighbours 6 O at 1.98 Å
O ×4 at 0.5000 0.5000 0.7602; neighbours 1 Sb at 1.98 Å, 1 Mn at 2.15 Å, 2 Ba at 2.85 Å, 2 La at 2.85 Å
O ×8 at 0.7071 0.8148 0.5185; neighbours 1 Sb at 1.98 Å, 1 Mn at 2.15 Å, 2 La at 2.48–3.30 Å, 2 Ba at 2.72–3.11 Å
Volume 133.9 Å³ per formula unit, formation energy -626 kcal/mol
Same arrangement of atoms: BaZnLaRuO6